## Relaxed crystal structure (calculated, ±3 kJ/mol per atom)

Na7Zn2Hf2SiP5O24
Space group P1 (No. 1), 123 atoms in the conventional cell
Cell: a = 8.952 Å, b = 8.972 Å, c = 21.722 Å, α = 90.09 °, β = 90.42 °, γ = 119.89 °
Na: neighbours 6 to 9 O at 2.26–3.05 Å
Hf: neighbours 6 O at 1.96–2.20 Å
Zn: neighbours 5 to 6 O at 1.94–2.30 Å
Si: neighbours 4 O at 1.58–1.66 Å
P: neighbours 4 O at 1.50–1.58 Å
O: neighbours 0 to 1 P at 1.50–1.58 Å, 0 to 1 Hf at 1.96–2.20 Å, 1 to 3 Na at 2.26–3.05 Å, 0 to 1 Si at 1.58–1.66 Å, 0 to 1 Zn at 1.94–2.30 Å
Volume 504.2 Å³ per formula unit, formation energy -10768 kJ/mol

## Relaxed crystal structure (±0.05 eV/atom)

### YAlN2
Space group P2_1/c (No. 14), 16 atoms in the conventional cell
Cell: a = 5.706 Å, b = 6.837 Å, c = 5.684 Å, β = 109.43 °
Y ×4 at 0.3716 0.9036 0.7046; neighbours 6 N at 2.29–2.81 Å
Al ×4 at 0.1139 0.3506 0.6059; neighbours 4 N at 1.87–1.94 Å
N ×4 at 0.2283 0.8965 0.0360; neighbours 2 Al at 1.87–1.94 Å, 3 Y at 2.29–2.65 Å
N ×4 at 0.2649 0.3273 0.9522; neighbours 2 Al at 1.87 Å, 3 Y at 2.29–2.81 Å
Volume 52.3 Å³ per formula unit, formation energy -1.549 eV/atom